## Relaxed crystal structures (computed, ±0.05 eV per atom)

### K6Mo7O34
Space group Ama2 (No. 40), 188 atoms in the conventional cell
Cell: a = 18.755 Å, b = 18.901 Å, c = 8.381 Å
K ×4 at 0.5000 0.5000 0.8785
K ×4 at 0.2500 0.1476 0.6315
K ×8 at 0.3937 0.0849 0.9718
K ×8 at 0.4645 0.3015 0.9532
Mo ×8 at 0.4231 0.3579 0.4434
Mo ×4 at 0.2500 0.3610 0.4845
Mo ×8 at 0.3371 0.4470 0.1835
Mo ×8 at 0.3363 0.2253 0.2899
O ×8 at 0.4717 0.4129 0.6123
O ×8 at 0.4667 0.3373 0.6478
O ×8 at 0.3248 0.3713 0.6050
O ×8 at 0.4938 0.3441 0.3192
O ×8 at 0.3385 0.3435 0.2950
O ×8 at 0.3981 0.4518 0.3724
O ×8 at 0.3994 0.2563 0.4578
O ×4 at 0.2500 0.4455 0.3725
O ×4 at 0.2500 0.2619 0.4556
O ×8 at 0.3993 0.4254 0.0390
O ×4 at 0.2500 0.4203 0.0816
O ×8 at 0.3313 0.0380 0.6825
O ×8 at 0.3913 0.2170 0.1257
O ×4 at 0.2500 0.2337 0.1678
O ×8 at 0.3284 0.1403 0.3602
O ×4 at 0.2500 0.0318 0.1577
O ×4 at 0.2500 0.2925 0.8771
O ×8 at 0.3072 0.0108 0.2200
O ×8 at 0.4088 0.1460 0.6059
O ×8 at 0.3073 0.2592 0.8505
Volume 742.7 Å³ per formula unit, formation energy -69.26 eV per formula unit

---

### ThCl4
Space group I4_1/amd (No. 141), 20 atoms in the conventional cell, origin choice 2
Cell: a = 8.474 Å, c = 7.436 Å
Th ×4 at 0.0000 0.7500 0.1250
Cl ×16 at 0.0000 0.5636 0.7988
Volume 133.5 Å³ per formula unit, formation energy -12.38 eV per formula unit

---

### Ba8P5Br
Space group I-4 (No. 82), 28 atoms in the conventional cell
Cell: a = 9.750 Å, c = 9.695 Å
Ba ×8 at 0.0659 0.3101 0.9333
Ba ×8 at 0.5767 0.6690 0.8098
P ×8 at 0.7455 0.3684 0.8767
P ×2 at 0.5000 0.5000 0.5000
Br ×2 at 0.0000 0.5000 0.2500
Volume 460.9 Å³ per formula unit, formation energy -19.68 eV per formula unit

---

### LiSb2P3O12
Space group P2_1/c (No. 14), 72 atoms in the conventional cell
Cell: a = 8.527 Å, b = 9.041 Å, c = 14.475 Å, β = 125.20 °
Li ×4 at 0.3735 0.2426 0.6597
Sb ×4 at 0.3565 0.5694 0.6060
Sb ×4 at 0.8625 0.4820 0.1172
P ×4 at 0.9747 0.6579 0.3476
P ×4 at 0.7481 0.0857 0.3546
P ×4 at 0.5305 0.7431 0.9923
O ×4 at 0.0151 0.1902 0.7013
O ×4 at 0.8193 0.3964 0.5697
O ×4 at 0.5141 0.6421 0.4117
O ×4 at 0.4568 0.3105 0.4066
O ×4 at 0.6259 0.9506 0.2976
O ×4 at 0.3727 0.8755 0.4311
O ×4 at 0.7196 0.6592 0.0350
O ×4 at 0.1536 0.5860 0.0160
O ×4 at 0.3702 0.7263 0.1920
O ×4 at 0.8680 0.9510 0.7455
O ×4 at 0.1369 0.1684 0.1030
O ×4 at 0.9097 0.4035 0.8363
Volume 228.0 Å³ per formula unit, formation energy -39.42 eV per formula unit

---

### Mg4Si3
Space group P1 (No. 1), 14 atoms in the conventional cell
Cell: a = 4.847 Å, b = 7.448 Å, c = 8.275 Å, α = 95.76 °, β = 99.21 °, γ = 99.26 °
Mg ×1 at 0.6680 0.4676 0.8496
Mg ×1 at 0.7699 0.0330 0.9852
Mg ×1 at 0.7908 0.0255 0.6000
Mg ×1 at 0.2199 0.0257 0.3711
Mg ×1 at 0.5664 0.7450 0.2427
Mg ×1 at 0.0832 0.4202 0.5511
Mg ×1 at 0.0592 0.4191 0.1593
Mg ×1 at 0.1859 0.7429 0.8083
Si ×1 at 0.3451 0.0741 0.7273
Si ×1 at 0.1372 0.3052 0.8523
Si ×1 at 0.7377 0.1621 0.3019
Si ×1 at 0.6414 0.6544 0.5863
Si ×1 at 0.0169 0.7573 0.0998
Si ×1 at 0.5283 0.4179 0.3653
Volume 144.3 Å³ per formula unit, formation energy 0.35 eV per formula unit

---

### LiVTeO5
Space group P2_12_12_1 (No. 19), 32 atoms in the conventional cell
Cell: a = 5.195 Å, b = 8.351 Å, c = 9.460 Å
Li ×4 at 0.9664 0.6265 0.4799
V ×4 at 0.0066 0.9603 0.3064
Te ×4 at 0.4696 0.3461 0.3381
O ×4 at 0.2149 0.9865 0.6770
O ×4 at 0.1714 0.4622 0.3815
O ×4 at 0.4862 0.8774 0.9080
O ×4 at 0.3391 0.1859 0.8857
O ×4 at 0.6706 0.8774 0.3475
Volume 102.6 Å³ per formula unit, formation energy -15.43 eV per formula unit

---

### NdH3O3
Space group P6_3/m (No. 176), 14 atoms in the conventional cell
Cell: a = 6.391 Å, c = 3.703 Å
Nd ×2 at 0.6667 0.3333 0.7500
H ×6 at 0.7249 0.8597 0.7500
O ×6 at 0.6072 0.6903 0.7500
Volume 65.5 Å³ per formula unit, formation energy -14.94 eV per formula unit

---

### Mg4W5Te3O18
Space group Cc (No. 9), 120 atoms in the conventional cell
Cell: a = 14.927 Å, b = 10.587 Å, c = 9.996 Å, β = 90.85 °
Mg ×4 at 0.9060 0.6279 0.6642
Mg ×4 at 0.7076 0.7849 0.7568
Mg ×4 at 0.4769 0.6363 0.3364
Mg ×4 at 0.6836 0.7986 0.2443
Te ×4 at 0.7814 0.0422 0.0590
Te ×4 at 0.6871 0.4853 0.7606
Te ×4 at 0.6141 0.9658 0.4433
W ×4 at 0.8552 0.6609 0.0023
W ×4 at 0.5190 0.8038 0.7102
W ×4 at 0.8765 0.8070 0.2841
W ×4 at 0.6979 0.3754 0.9908
W ×4 at 0.0376 0.8385 0.4978
O ×4 at 0.4509 0.6855 0.1312
O ×4 at 0.8036 0.6850 0.1775
O ×4 at 0.7820 0.7580 0.4155
O ×4 at 0.5850 0.4919 0.5237
O ×4 at 0.5932 0.6819 0.8262
O ×4 at 0.8062 0.4922 0.4805
O ×4 at 0.7782 0.0771 0.7139
O ×4 at 0.2713 0.8588 0.1709
O ×4 at 0.6083 0.6675 0.3377
O ×4 at 0.4522 0.9425 0.6384
O ×4 at 0.7762 0.7617 0.9249
O ×4 at 0.9418 0.0531 0.8550
O ×4 at 0.9345 0.8061 0.0953
O ×4 at 0.6174 0.7582 0.0786
O ×4 at 0.6174 0.9194 0.7850
O ×4 at 0.4606 0.8049 0.8946
O ×4 at 0.6162 0.7517 0.5873
O ×4 at 0.4378 0.8237 0.3640
Volume 394.9 Å³ per formula unit, formation energy -56.56 eV per formula unit